Relaxed crystal structures (computed, ±1.2 kcal/mol per atom)

PrVSb3
Space group P1 (No. 1), 20 atoms in the conventional cell
Cell: a = 6.968 Å, b = 8.277 Å, c = 8.924 Å, α = 80.84 °, β = 84.96 °, γ = 86.00 °
Pr ×1 at 0.7411 0.6605 0.9366
Pr ×1 at 0.5984 0.2640 0.4358
Pr ×1 at 0.2967 0.3192 0.0497
Pr ×1 at 0.1925 0.6793 0.5673
V ×1 at 0.0981 0.8427 0.1932
V ×1 at 0.0401 0.0330 0.9238
V ×1 at 0.6941 0.1499 0.8612
V ×1 at 0.3995 0.9351 0.0373
Sb ×1 at 0.4148 0.6178 0.2305
Sb ×1 at 0.1080 0.3175 0.4457
Sb ×1 at 0.3120 0.0141 0.3301
Sb ×1 at 0.8697 0.6009 0.3398
Sb ×1 at 0.0023 0.3514 0.7731
Sb ×1 at 0.9018 0.0065 0.6428
Sb ×1 at 0.6588 0.7525 0.5822
Sb ×1 at 0.7361 0.9565 0.1443
Sb ×1 at 0.8406 0.2902 0.0994
Sb ×1 at 0.5164 0.4306 0.7263
Sb ×1 at 0.1986 0.7116 0.9328
Sb ×1 at 0.3806 0.0667 0.7479
Volume 126.3 Å³ per formula unit, formation energy -52 kcal/mol

PrVSb3
Space group Pbcm (No. 57), 20 atoms in the conventional cell
Cell: a = 13.048 Å, b = 6.198 Å, c = 5.993 Å
Pr ×4 at 0.6892 0.5030 0.7500
V ×4 at 0.0929 0.7500 0.5000
Sb ×4 at 0.4987 0.7500 0.5000
Sb ×4 at 0.9323 0.6092 0.7500
Sb ×4 at 0.7798 0.9968 0.7500
Volume 121.2 Å³ per formula unit, formation energy -81 kcal/mol

Pr3Sc
Space group P6_3/mmc (No. 194), 8 atoms in the conventional cell
Cell: a = 7.151 Å, c = 5.714 Å
Pr ×6 at 0.3423 0.1711 0.7500
Sc ×2 at 0.6667 0.3333 0.2500
Volume 126.5 Å³ per formula unit, formation energy 4 kcal/mol
Same arrangement of atoms: Zr3Ge, Tm3In

Pr2Sc3Si4
Space group Pnma (No. 62), 36 atoms in the conventional cell
Cell: a = 7.177 Å, b = 14.121 Å, c = 7.476 Å
Pr ×8 at 0.5107 0.0966 0.6727
Sc ×8 at 0.8282 0.8754 0.6750
Sc ×4 at 0.1606 0.7500 0.4991
Si ×4 at 0.7874 0.7500 0.3797
Si ×4 at 0.9676 0.2500 0.1228
Si ×8 at 0.6535 0.9605 0.9635
Volume 189.4 Å³ per formula unit, formation energy -179 kcal/mol

Pr2ScSi2
Space group P4/mbm (No. 127), 10 atoms in the conventional cell
Cell: a = 7.329 Å, c = 4.424 Å
Pr ×4 at 0.6772 0.1772 0.5000
Sc ×2 at 0.0000 0.0000 0.0000
Si ×4 at 0.1186 0.6186 0.0000
Volume 118.8 Å³ per formula unit, formation energy -91 kcal/mol
Same arrangement of atoms: Sm2ScSi2, Yb2AlSi2, Nd2InGe2, Nd2ScSi2

PrScSi
Space group I4/mmm (No. 139), 12 atoms in the conventional cell
Cell: a = 4.601 Å, c = 14.163 Å
Pr ×4 at 0.5000 0.5000 0.6431
Sc ×4 at 0.5000 0.5000 0.8892
Si ×4 at 0.5000 0.0000 0.5000
Volume 75.0 Å³ per formula unit, formation energy -19 kcal/mol
Same arrangement of atoms: LaScSi, NdScSi

PrScSi
Space group I4/mmm (No. 139), 12 atoms in the conventional cell
Cell: a = 4.286 Å, c = 15.775 Å
Pr ×4 at 0.0000 0.0000 0.3237
Sc ×4 at 0.0000 0.5000 0.0000
Si ×4 at 0.0000 0.0000 0.1217
Volume 72.4 Å³ per formula unit, formation energy -47 kcal/mol
Same arrangement of atoms: CeScGe, CeScSi, LaScSb, CeTiGe

Pr10Se19
Space group P4_2/n (No. 86), 58 atoms in the conventional cell, origin choice 2
Cell: a = 9.248 Å, c = 16.745 Å
Pr ×4 at 0.2500 0.7500 0.3844
Pr ×8 at 0.6466 0.5542 0.8956
Pr ×8 at 0.4580 0.1520 0.8798
Se ×4 at 0.2500 0.7500 0.0650
Se ×8 at 0.6486 0.5522 0.5629
Se ×8 at 0.0492 0.3474 0.5728
Se ×8 at 0.0670 0.8796 0.2494
Se ×8 at 0.3183 0.9731 0.2501
Se ×2 at 0.2500 0.2500 0.7500
Volume 716.0 Å³ per formula unit, formation energy -1328 kcal/mol
Same arrangement of atoms: Tm10S19, La10S19, Nd10S19, Nd10Se19